## Mixtures of solids and their lowest-energy products at 0 K (calculated)

Er2S3 + 2 Sm = Er + ErS + 2 SmS
Formation energies (kcal/mol): Er2S3 -276; Sm 0; Er 0; ErS -104; SmS -111.
ΔE = 1×(0) + 1×(-104) + 2×(-111) − 1×(-276) − 2×(0) = -50 ± 6 kcal/mol

3 TcS2 + 4 Ga = 3 Tc + 2 Ga2S3
Formation energies (kcal/mol): TcS2 -47.7; Ga 0.0; Tc 0.0; Ga2S3 -100.0.
ΔE = 3×(0.0) + 2×(-100.0) − 3×(-47.7) − 4×(0.0) ≈ -57 ± 10 kcal/mol

Yb2Se3 + 2 Na = Na2Se + 2 YbSe
Formation energies (kcal/mol): Yb2Se3 -215; Na 0; Na2Se -88; YbSe -95.
ΔE = 1×(-88) + 2×(-95) − 1×(-215) − 2×(0) = -63 ± 6 kcal/mol

BBr3 + PBr3 = BPBr6
Formation energies (kcal/mol): BBr3 -56; PBr3 -38; BPBr6 -100.
ΔE = 1×(-100) − 1×(-56) − 1×(-38) = -6 ± 1.3 kcal/mol